Relaxed crystal structures (calculated, ±0.05 eV/atom)

Sm6Fe13In
Space group I4/mcm (No. 140), 80 atoms in the conventional cell
Cell: a = 8.012 Å, c = 22.991 Å
Sm ×8 at 0.5000 0.5000 0.1067
Sm ×16 at 0.6630 0.1630 0.3128
In ×4 at 0.0000 0.0000 0.2500
Fe ×4 at 0.0000 0.5000 0.0000
Fe ×16 at 0.7081 0.5667 0.0000
Fe ×16 at 0.6780 0.1780 0.4398
Fe ×16 at 0.8851 0.3851 0.4041
Volume 368.9 Å³ per formula unit, formation energy -0.069 eV/atom
Same arrangement of atoms: Nd6Fe13Zn, Pr6Fe13As, Pr6Fe13Bi, Nd6Fe13Sb

---

ZnCo3O7
Space group Pmmn (No. 59), 22 atoms in the conventional cell, origin choice 2
Cell: a = 5.198 Å, b = 9.929 Å, c = 5.087 Å
Zn ×2 at 0.2500 0.2500 0.8042
Co ×4 at 0.7500 0.9693 0.6374
Co ×2 at 0.7500 0.2500 0.4825
O ×8 at 0.0109 0.8771 0.4219
O ×2 at 0.7500 0.2500 0.1643
O ×4 at 0.7500 0.5999 0.9400
Volume 131.2 Å³ per formula unit, formation energy -0.830 eV/atom

---

LaH33B12Cl2O11
Space group P1 (No. 1), 118 atoms in the conventional cell
Cell: a = 7.774 Å, b = 7.807 Å, c = 21.258 Å, α = 89.37 °, β = 89.97 °, γ = 60.17 °
La: neighbours 9 O at 2.52–2.63 Å
B: neighbours 1 H at 1.19 Å, 5 B at 1.77 Å
H: neighbours 0 to 1 O at 0.97–0.99 Å, 0 to 1 B at 1.19 Å
O: neighbours 0 to 3 H at 0.97–0.99 Å, 0 to 1 La at 2.52–2.63 Å
Volume 559.6 Å³ per formula unit, formation energy -0.750 eV/atom